Crystal structures (computed, from a machine-learned potential, ±0.05 eV/atom)

### CsPdCl3
Space group Ibam (No. 72), 40 atoms in the conventional cell
Cell: a = 10.555 Å, b = 13.595 Å, c = 8.269 Å
Cs ×8 at 0.5000 0.1759 0.2500; neighbours 10 Cl at 3.49–3.66 Å
Pd ×8 at 0.6459 0.4487 0.5000; neighbours 4 Cl at 2.27–2.33 Å
Cl ×8 at 0.5618 0.6067 0.5000; neighbours 2 Pd at 2.32 Å, 2 Cs at 3.66 Å
Cl ×8 at 0.8477 0.5062 0.5000; neighbours 1 Pd at 2.27 Å, 4 Cs at 3.49–3.60 Å
Cl ×8 at 0.2789 0.2917 0.0000; neighbours 1 Pd at 2.28 Å, 4 Cs at 3.49–3.62 Å
Volume 148.3 Å³ per formula unit, formation energy -1.342 eV/atom

### TbOs2
Space group P6_3/mmc (No. 194), 12 atoms in the conventional cell
Cell: a = 5.292 Å, c = 8.804 Å
Tb ×4 at 0.3333 0.6667 0.4344; neighbours 12 Os at 3.10–3.15 Å, 4 Tb at 3.25–3.27 Å
Os ×2 at 0.0000 0.0000 0.5000; neighbours 6 Os at 2.70 Å, 6 Tb at 3.11 Å
Os ×6 at 0.8289 0.1711 0.2500; neighbours 6 Os at 2.58–2.72 Å, 6 Tb at 3.10–3.15 Å
Volume 53.4 Å³ per formula unit, formation energy -0.263 eV/atom

### Na3Bi
Space group P6_3/mmc (No. 194), 8 atoms in the conventional cell
Cell: a = 5.385 Å, c = 9.596 Å
Na ×4 at 0.3333 0.6667 0.9181; neighbours 4 Bi at 3.19–3.50 Å, 7 Na at 3.23–3.50 Å
Na ×2 at 0.0000 0.0000 0.2500; neighbours 3 Bi at 3.11 Å, 6 Na at 3.50 Å
Bi ×2 at 0.6667 0.3333 0.7500; neighbours 11 Na at 3.11–3.50 Å
Volume 120.5 Å³ per formula unit, formation energy -0.480 eV/atom

### KTa5O13
Space group Pbcm (No. 57), 76 atoms in the conventional cell
Cell: a = 5.643 Å, b = 10.687 Å, c = 16.764 Å
K ×4 at 0.7955 0.8261 0.2500; neighbours 9 O at 2.68–3.46 Å
Ta ×4 at 0.3340 0.2500 0.0000; neighbours 6 O at 1.91–2.18 Å
Ta ×8 at 0.3435 0.8658 0.8631; neighbours 6 O at 1.91–2.09 Å
Ta ×8 at 0.1620 0.5626 0.9236; neighbours 6 O at 1.86–2.17 Å
O ×8 at 0.3997 0.2462 0.8883; neighbours 2 Ta at 1.91–1.98 Å, 1 K at 2.68 Å
O ×8 at 0.4087 0.4963 0.8635; neighbours 2 Ta at 1.86–1.97 Å, 1 K at 3.46 Å
O ×8 at 0.3638 0.8752 0.9873; neighbours 3 Ta at 1.99–2.18 Å
O ×4 at 0.6318 0.1565 0.2500; neighbours 2 Ta at 1.92 Å, 1 K at 3.02 Å
O ×8 at 0.0904 0.9840 0.6381; neighbours 2 Ta at 1.91–1.95 Å, 1 K at 2.84 Å
O ×8 at 0.1281 0.7190 0.6254; neighbours 2 Ta at 1.87–1.99 Å, 1 K at 2.85 Å
O ×8 at 0.1279 0.1053 0.4960; neighbours 3 Ta at 1.94–2.17 Å
Volume 252.7 Å³ per formula unit, formation energy -3.046 eV/atom

### LiSbP4O12
Space group P1 (No. 1), 36 atoms in the conventional cell
Cell: a = 7.443 Å, b = 8.748 Å, c = 9.189 Å, α = 62.48 °, β = 66.29 °, γ = 64.88 °
Li ×1 at 0.8260 0.4580 0.6659; neighbours 4 O at 1.81–1.96 Å
Li ×1 at 0.0510 0.9567 0.1659; neighbours 4 O at 1.82–1.96 Å
Sb ×1 at 0.7479 0.7345 0.2369; neighbours 4 O at 2.07–2.30 Å
Sb ×1 at 0.2808 0.2341 0.7352; neighbours 4 O at 2.08–2.29 Å
P ×1 at 0.6897 0.8667 0.8428; neighbours 4 O at 1.51–1.57 Å
P ×1 at 0.3282 0.8002 0.8786; neighbours 4 O at 1.47–1.63 Å
P ×1 at 0.0280 0.7386 0.5681; neighbours 4 O at 1.46–1.62 Å
P ×1 at 0.4068 0.6055 0.6702; neighbours 4 O at 1.48–1.59 Å
P ×1 at 0.6017 0.3658 0.3430; neighbours 4 O at 1.51–1.57 Å
P ×1 at 0.9938 0.3010 0.3786; neighbours 4 O at 1.47–1.63 Å
P ×1 at 0.6655 0.2377 0.0673; neighbours 4 O at 1.46–1.62 Å
P ×1 at 0.3166 0.1055 0.1707; neighbours 4 O at 1.48–1.59 Å
O ×1 at 0.3031 0.9693 0.7265; neighbours 1 P at 1.50 Å, 1 Sb at 2.29 Å
O ×1 at 0.7966 0.7870 0.9817; neighbours 1 P at 1.51 Å, 1 Sb at 2.07 Å
O ×1 at 0.8558 0.8664 0.6732; neighbours 2 P at 1.55–1.62 Å
O ×1 at 0.5654 0.7384 0.8846; neighbours 2 P at 1.57–1.63 Å
O ×1 at 0.4536 0.9152 0.2172; neighbours 1 P at 1.50 Å, 1 Sb at 2.11 Å
O ×1 at 0.2324 0.7466 0.5792; neighbours 2 P at 1.57–1.60 Å
O ×1 at 0.3312 0.6369 0.8449; neighbours 2 P at 1.58 Å
O ×1 at 0.0144 0.8317 0.3924; neighbours 1 P at 1.46 Å, 1 Li at 1.82 Å
O ×1 at 0.6028 0.6501 0.5677; neighbours 1 P at 1.48 Å, 1 Li at 1.96 Å
O ×1 at 0.1898 0.7985 0.0463; neighbours 1 P at 1.47 Å, 1 Li at 1.86 Å
O ×1 at 0.0151 0.5514 0.6622; neighbours 1 P at 1.48 Å, 1 Li at 1.89 Å
O ×1 at 0.5736 0.5576 0.3146; neighbours 1 P at 1.51 Å, 1 Sb at 2.13 Å
O ×1 at 0.4141 0.4155 0.7157; neighbours 1 P at 1.50 Å, 1 Sb at 2.11 Å
O ×1 at 1.0000 0.4694 0.2257; neighbours 1 P at 1.50 Å, 1 Sb at 2.30 Å
O ×1 at 0.7589 0.3314 0.8914; neighbours 1 P at 1.46 Å, 1 Li at 1.81 Å
O ×1 at 0.4358 0.2857 0.4804; neighbours 1 P at 1.51 Å, 1 Sb at 2.08 Å
O ×1 at 0.9693 0.3007 0.5453; neighbours 1 P at 1.47 Å, 1 Li at 1.86 Å
O ×1 at 0.6085 0.3646 0.1725; neighbours 2 P at 1.55–1.62 Å
O ×1 at 0.8113 0.2383 0.3876; neighbours 2 P at 1.57–1.63 Å
O ×1 at 0.5532 0.0580 0.8144; neighbours 1 P at 1.51 Å, 1 Sb at 2.12 Å
O ×1 at 0.4410 0.2462 0.0803; neighbours 2 P at 1.57–1.60 Å
O ×1 at 0.1866 0.1373 0.3452; neighbours 2 P at 1.58 Å
O ×1 at 0.1790 0.1495 0.0677; neighbours 1 P at 1.48 Å, 1 Li at 1.96 Å
O ×1 at 0.7725 0.0500 0.1600; neighbours 1 P at 1.48 Å, 1 Li at 1.89 Å
Volume 232.2 Å³ per formula unit, formation energy -2.314 eV/atom

### AgHg
Space group Pm-3m (No. 221), 2 atoms in the conventional cell
Cell: a = 3.332 Å
Ag ×1 at 0.0000 0.0000 0.0000; neighbours 8 Hg at 2.89 Å, 6 Ag at 3.33 Å
Hg ×1 at 0.5000 0.5000 0.5000; neighbours 8 Ag at 2.89 Å
Volume 37.0 Å³ per formula unit, formation energy -0.025 eV/atom

Crystal structures (±3 kJ/mol per atom)

BaCaSmMnO6
Space group F-43m (No. 216), 40 atoms in the conventional cell
Cell: a = 8.117 Å
Ba ×4 at 0.2500 0.2500 0.2500; neighbours 12 O at 2.87 Å
Ca ×4 at 0.7500 0.7500 0.7500; neighbours 12 O at 2.87 Å
Sm ×4 at 0.0000 0.5000 0.5000; neighbours 6 O at 2.17 Å
Mn ×4 at 0.0000 0.0000 0.5000; neighbours 6 O at 1.89 Å
O ×24 at 0.0000 0.7675 0.5000; neighbours 1 Mn at 1.89 Å, 1 Sm at 2.17 Å, 2 Ba at 2.87 Å, 2 Ca at 2.87 Å
Volume 133.7 Å³ per formula unit, formation energy -2604 kJ/mol
Same arrangement of atoms: SrSmEuNbO6, SrCaNiBiO6, NaSrNbSbO6, SrEuDyNbO6

Rb4PbP2Se8
Space group Ibam (No. 72), 60 atoms in the conventional cell
Cell: a = 9.272 Å, b = 18.899 Å, c = 10.367 Å
Rb ×8 at 0.3832 0.5855 0.0000; neighbours 8 Se at 3.28–3.64 Å
Rb ×8 at 0.5000 0.7632 0.2500; neighbours 10 Se at 3.48–4.15 Å
P ×8 at 0.2016 0.6272 0.5000; neighbours 4 Se at 2.19–2.21 Å
Pb ×4 at 0.0000 0.5000 0.7500; neighbours 8 Se at 3.18–3.26 Å
Se ×8 at 0.2467 0.7599 0.0000; neighbours 1 P at 2.19 Å, 5 Rb at 3.48–3.53 Å
Se ×16 at 0.2075 0.9236 0.1724; neighbours 1 P at 2.20 Å, 1 Pb at 3.18 Å, 5 Rb at 3.50–4.15 Å
Se ×8 at 0.0319 0.6039 0.0000; neighbours 1 P at 2.21 Å, 2 Pb at 3.26 Å, 3 Rb at 3.28–3.62 Å
Volume 454.2 Å³ per formula unit, formation energy -1233 kJ/mol

Na3Fe3TiO8
Space group P2/m (No. 10), 15 atoms in the conventional cell
Cell: a = 5.160 Å, b = 5.950 Å, c = 5.701 Å, β = 108.12 °
Na ×2 at 0.5000 0.2394 0.5000; neighbours 6 O at 2.33–2.40 Å
Na ×1 at 0.0000 0.5000 0.5000; neighbours 6 O at 2.36–2.41 Å
Ti ×1 at 0.5000 0.0000 0.0000; neighbours 6 O at 1.94–1.98 Å
Fe ×2 at 0.0000 0.7494 0.0000; neighbours 6 O at 2.03–2.05 Å
Fe ×1 at 0.5000 0.5000 0.0000; neighbours 6 O at 2.01–2.06 Å
O ×2 at 0.7679 0.5000 0.7981; neighbours 3 Fe at 2.03–2.06 Å, 3 Na at 2.36–2.40 Å
O ×4 at 0.2737 0.7534 0.8064; neighbours 1 Ti at 1.98 Å, 2 Fe at 2.01–2.05 Å, 2 Na at 2.38–2.41 Å
O ×2 at 0.7550 0.0000 0.8105; neighbours 1 Ti at 1.94 Å, 2 Fe at 2.03 Å, 2 Na at 2.33 Å
Volume 166.4 Å³ per formula unit, formation energy -3050 kJ/mol

BiW3Br9
Space group P2_1/c (No. 14), 52 atoms in the conventional cell
Cell: a = 9.820 Å, b = 12.994 Å, c = 12.398 Å, β = 101.93 °
Bi ×4 at 0.4907 0.8561 0.9015; neighbours 6 Br at 2.64–3.20 Å
W ×4 at 0.9070 0.6257 0.9941; neighbours 5 Br at 2.60–2.64 Å, 4 W at 2.63 Å
W ×4 at 0.1435 0.5633 0.9488; neighbours 5 Br at 2.58–2.62 Å, 4 W at 2.62 Å
W ×4 at 0.9099 0.4717 0.8559; neighbours 5 Br at 2.61–2.62 Å, 4 W at 2.62–2.64 Å
Br ×4 at 0.9600 0.6594 0.7986; neighbours 3 W at 2.62 Å
Br ×4 at 0.6767 0.5353 0.9016; neighbours 3 W at 2.60–2.62 Å
Br ×4 at 0.8546 0.5882 0.1894; neighbours 3 W at 2.61 Å
Br ×4 at 0.1404 0.7164 0.0858; neighbours 3 W at 2.62 Å
Br ×4 at 0.7874 0.8075 0.9925; neighbours 1 W at 2.64 Å, 1 Bi at 2.97 Å
Br ×4 at 0.3455 0.6455 0.8754; neighbours 1 W at 2.58 Å, 1 Bi at 3.07 Å
Br ×4 at 0.7943 0.4283 0.6510; neighbours 1 W at 2.62 Å, 1 Bi at 2.90 Å
Br ×4 at 0.5725 0.0496 0.8759; neighbours 2 Bi at 2.68–3.20 Å
Br ×4 at 0.5203 0.8119 0.7002; neighbours 1 Bi at 2.64 Å
Volume 387.0 Å³ per formula unit, formation energy -731 kJ/mol